Relaxed crystal structure (computed, machine-learned potential, ±0.03 eV/atom)

### Na8Co5O14
Space group P-1 (No. 2), 54 atoms in the conventional cell
Cell: a = 8.169 Å, b = 8.317 Å, c = 10.186 Å, α = 103.85 °, β = 103.62 °, γ = 112.32 °
Na ×2 at 0.4485 0.6687 0.0148
Na ×1 at 0.0000 0.0000 0.0000
Na ×2 at 0.1591 0.6518 0.1616
Na ×2 at 0.3005 0.3673 0.1606
Na ×2 at 0.3725 0.0150 0.1091
Na ×2 at 0.7092 0.4172 0.2984
Na ×2 at 0.1058 0.4800 0.3864
Na ×2 at 0.5619 0.1223 0.4307
Na ×1 at 0.5000 0.5000 0.5000
Co ×2 at 0.8630 0.7430 0.1725
Co ×2 at 0.7935 0.0654 0.2256
Co ×2 at 0.6164 0.7670 0.3493
Co ×2 at 0.1722 0.1067 0.3320
Co ×2 at 0.0336 0.8410 0.4733
O ×2 at 0.8366 0.5656 0.0250
O ×2 at 0.7547 0.8597 0.0652
O ×2 at 0.6241 0.6024 0.1895
O ×2 at 0.5646 0.9073 0.2394
O ×2 at 0.6917 0.1665 0.1232
O ×2 at 0.1084 0.9021 0.1809
O ×2 at 0.9807 0.6626 0.3069
O ×2 at 0.9298 0.9626 0.3514
O ×2 at 0.3881 0.6416 0.3500
O ×2 at 0.0444 0.2007 0.2302
O ×2 at 0.3969 0.2368 0.3103
O ×2 at 0.7302 0.9859 0.5261
O ×2 at 0.7842 0.7082 0.4812
O ×2 at 0.8540 0.2549 0.4072
Volume 289.6 Å³ per formula unit, formation energy -1.345 eV/atom